# Relaxed crystal structure (calculated, machine-learned potential, ±5 kJ/mol per atom)

Ho2Pt3Si3
Space group P-3m1 (No. 164), 8 atoms in the conventional cell
Cell: a = 3.878 Å, c = 11.909 Å
Ho ×2 at 0.0000 0.0000 0.7539; neighbours 4 Si at 2.93–3.04 Å, 4 Pt at 2.96–3.02 Å, 6 Ho at 3.88 Å
Si ×2 at 0.6667 0.3333 0.4190; neighbours 3 Pt at 2.44 Å, 3 Ho at 3.04 Å
Si ×1 at 0.0000 0.0000 0.0000; neighbours 6 Pt at 2.45 Å, 2 Ho at 2.93 Å
Pt ×2 at 0.3333 0.6667 0.0830; neighbours 3 Si at 2.45 Å, 3 Ho at 2.96 Å, 3 Pt at 2.99 Å
Pt ×1 at 0.0000 0.0000 0.5000; neighbours 6 Si at 2.44 Å, 2 Ho at 3.02 Å
Volume 155.1 Å³ per formula unit, formation energy −575 kJ/mol

# Relaxed crystal structures (±3 kJ/mol per atom)

LiVF4
Space group P-1 (No. 2), 12 atoms in the conventional cell
Cell: a = 4.889 Å, b = 5.062 Å, c = 5.067 Å, α = 76.83 °, β = 89.23 °, γ = 88.81 °
Li ×2 at 0.5011 0.7900 0.7108; neighbours 6 F at 1.90–2.25 Å
V ×2 at 0.9575 0.2942 0.7939; neighbours 7 F at 1.91–2.05 Å
F ×2 at 0.7982 0.6180 0.5278; neighbours 2 V at 1.98–2.02 Å, 1 Li at 2.00 Å
F ×2 at 0.7995 0.0318 0.1182; neighbours 2 V at 1.98–2.02 Å, 1 Li at 2.00 Å
F ×2 at 0.7583 0.5278 0.0216; neighbours 2 V at 2.02–2.05 Å, 2 Li at 2.20–2.25 Å
F ×2 at 0.7019 0.1164 0.6162; neighbours 2 Li at 1.90 Å, 1 V at 1.91 Å
Volume 61.0 Å³ per formula unit, formation energy −1824 kJ/mol

ReNO3F6
Space group P2_1/c (No. 14), 88 atoms in the conventional cell
Cell: a = 12.000 Å, b = 10.061 Å, c = 10.368 Å, β = 115.42 °
Re ×4 at 0.1538 0.2709 0.5850; neighbours 1 O at 1.68 Å, 6 F at 1.88–1.92 Å
Re ×4 at 0.6533 0.2673 0.3336; neighbours 1 O at 1.67 Å, 6 F at 1.89–1.92 Å
N ×4 at 0.0375 0.5232 0.2358; neighbours 2 O at 1.11 Å
N ×2 at 0.5000 0.0000 0.5000; neighbours 2 O at 1.11 Å
N ×2 at 0.5000 0.0000 0.0000; neighbours 2 O at 1.11 Å
O ×4 at 0.5981 0.9766 0.5263; neighbours 1 N at 1.11 Å
O ×4 at 0.2813 0.2692 0.0657; neighbours 1 Re at 1.68 Å
O ×4 at 0.4312 0.4178 0.4642; neighbours 1 N at 1.11 Å
O ×4 at 0.0489 0.9658 0.2897; neighbours 1 N at 1.11 Å
O ×4 at 0.1239 0.5800 0.2608; neighbours 1 N at 1.11 Å
O ×4 at 0.7770 0.3226 0.3146; neighbours 1 Re at 1.67 Å
F ×4 at 0.9942 0.8110 0.8947; neighbours 1 Re at 1.92 Å
F ×4 at 0.0484 0.2431 0.8868; neighbours 1 Re at 1.90 Å
F ×4 at 0.6879 0.1420 0.0064; neighbours 1 Re at 1.89 Å
F ×4 at 0.7708 0.6061 0.2658; neighbours 1 Re at 1.88 Å
F ×4 at 0.7946 0.8232 0.2399; neighbours 1 Re at 1.90 Å
F ×4 at 0.5698 0.4352 0.2899; neighbours 1 Re at 1.92 Å
F ×4 at 0.5515 0.2761 0.1335; neighbours 1 Re at 1.90 Å
F ×4 at 0.8601 0.9416 0.9983; neighbours 1 Re at 1.90 Å
F ×4 at 0.7461 0.1518 0.4855; neighbours 1 Re at 1.89 Å
F ×4 at 0.6528 0.0966 0.2546; neighbours 1 Re at 1.90 Å
F ×4 at 0.5088 0.2977 0.8491; neighbours 1 Re at 1.92 Å
F ×4 at 0.0873 0.0942 0.5445; neighbours 1 Re at 1.92 Å
Volume 141.3 Å³ per formula unit, formation energy −1564 kJ/mol

Cs2Cu3ZrF12
Space group P2_1/m (No. 11), 36 atoms in the conventional cell
Cell: a = 7.721 Å, b = 7.069 Å, c = 10.249 Å, β = 94.22 °
Cs ×2 at 0.4879 0.7500 0.8495; neighbours 15 F at 2.96–3.78 Å
Cs ×2 at 0.9459 0.7500 0.6239; neighbours 14 F at 3.00–3.78 Å
Zr ×2 at 0.2021 0.2500 0.7584; neighbours 7 F at 2.00–2.29 Å
Cu ×2 at 0.7163 0.2500 0.7727; neighbours 6 F at 1.90–2.36 Å
Cu ×2 at 0.0000 0.0000 0.0000; neighbours 6 F at 1.89–2.21 Å
Cu ×2 at 0.5000 0.0000 0.5000; neighbours 6 F at 1.88–2.28 Å
F ×4 at 0.7949 0.0563 0.8957; neighbours 2 Cu at 1.89–1.93 Å, 3 Cs at 3.22–3.78 Å
F ×4 at 0.6401 0.0495 0.6591; neighbours 2 Cu at 1.90–1.92 Å, 2 Cs at 3.16–3.21 Å
F ×2 at 0.9603 0.2500 0.6734; neighbours 1 Zr at 2.00 Å, 1 Cu at 2.21 Å, 3 Cs at 3.18–3.57 Å
F ×2 at 0.4385 0.2500 0.8539; neighbours 1 Zr at 2.01 Å, 1 Cu at 2.36 Å, 3 Cs at 3.05–3.56 Å
F ×2 at 0.0973 0.2500 0.9616; neighbours 2 Cu at 1.97 Å, 1 Zr at 2.29 Å, 1 Cs at 3.62 Å
F ×4 at 0.1515 0.9802 0.8261; neighbours 1 Zr at 2.08 Å, 1 Cu at 2.21 Å, 2 Cs at 3.00–3.06 Å
F ×2 at 0.5202 0.2500 0.4394; neighbours 2 Cu at 1.88 Å, 2 Cs at 2.96–3.61 Å
F ×4 at 0.7340 0.9271 0.3859; neighbours 1 Zr at 2.03 Å, 1 Cu at 2.28 Å, 3 Cs at 3.10–3.65 Å
Volume 278.9 Å³ per formula unit, formation energy −4811 kJ/mol